# Crystal structure (computed, from a machine-learned potential, ±0.7 kcal/mol per atom)

Na14Mg4Y4Si5S7O48
Space group P1 (No. 1), 246 atoms in the conventional cell
Cell: a = 9.064 Å, b = 15.651 Å, c = 21.804 Å, α = 88.33 °, β = 89.19 °, γ = 89.86 °
Na: neighbours 5 to 9 O at 2.13–3.05 Å
Y: neighbours 6 to 8 O at 2.09–3.19 Å
Mg: neighbours 4 to 6 O at 1.89–2.50 Å
Si: neighbours 4 O at 1.60–1.67 Å
S: neighbours 4 O at 1.44–1.51 Å
O: neighbours 0 to 1 Si at 1.60–1.67 Å, 0 to 1 Mg at 1.89–2.50 Å, 0 to 4 Na at 2.13–3.05 Å, 0 to 1 S at 1.44–1.51 Å, 0 to 2 Y at 2.09–3.19 Å
Volume 1030.6 Å³ per formula unit, formation energy -4836 kcal/mol

# Crystal structures (±0.03 eV/atom)

Na4Mg2Y2SiS5O24
Space group P1 (No. 1), 114 atoms in the conventional cell
Cell: a = 8.891 Å, b = 8.893 Å, c = 21.960 Å, α = 88.83 °, β = 89.76 °, γ = 60.28 °
Na: neighbours 5 to 9 O at 2.18–3.03 Å
Y: neighbours 6 to 7 O at 2.08–2.76 Å
Mg: neighbours 5 to 6 O at 1.90–2.34 Å
Si: neighbours 4 O at 1.59–1.66 Å
S: neighbours 4 O at 1.44–1.52 Å
O: neighbours 0 to 1 S at 1.44–1.52 Å, 0 to 1 Mg at 1.90–2.34 Å, 0 to 3 Na at 2.18–3.03 Å, 0 to 2 Y at 2.08–2.76 Å, 0 to 1 Si at 1.59–1.66 Å
Volume 502.5 Å³ per formula unit, formation energy -2.414 eV/atom

Na10Mg4Zn4SiS11O48
Space group P1 (No. 1), 234 atoms in the conventional cell
Cell: a = 8.740 Å, b = 15.168 Å, c = 21.501 Å, α = 90.11 °, β = 90.05 °, γ = 90.03 °
Na: neighbours 6 to 9 O at 2.29–3.05 Å
Mg: neighbours 6 O at 1.97–2.18 Å
Zn: neighbours 5 to 6 O at 1.89–2.33 Å
Si: neighbours 4 O at 1.62–1.64 Å
S: neighbours 4 O at 1.44–1.49 Å
O: neighbours 0 to 1 S at 1.44–1.49 Å, 0 to 1 Zn at 1.89–2.33 Å, 0 to 3 Na at 2.29–3.05 Å, 0 to 1 Mg at 1.97–2.18 Å, 0 to 1 Si at 1.62–1.64 Å
Volume 950.1 Å³ per formula unit, formation energy -2.081 eV/atom